Crystal structures (calculated, ±1.2 kcal/mol per atom)

### Ca2YBiO5
Space group Cc (No. 9), 36 atoms in the conventional cell
Cell: a = 16.111 Å, b = 5.870 Å, c = 5.990 Å, β = 104.58 °
Ca ×4 at 0.6054 0.7900 0.9165; neighbours 6 O at 2.36–2.56 Å
Ca ×4 at 0.8879 0.2865 0.7155; neighbours 6 O at 2.23–3.00 Å
Y ×4 at 0.9847 0.7829 0.8257; neighbours 7 O at 2.21–2.97 Å
Bi ×4 at 0.7583 0.7607 0.5511; neighbours 4 O at 2.07–2.42 Å
O ×4 at 0.5086 0.0103 0.1192; neighbours 2 Y at 2.21–2.34 Å, 4 Ca at 2.36–3.00 Å
O ×4 at 0.5550 0.4992 0.1279; neighbours 2 Y at 2.24–2.27 Å, 2 Ca at 2.39–2.41 Å
O ×4 at 0.8749 0.9245 0.5359; neighbours 1 Bi at 2.13 Å, 2 Y at 2.30–2.97 Å, 2 Ca at 2.34–2.37 Å
O ×4 at 0.8439 0.3910 0.3452; neighbours 1 Bi at 2.14 Å, 2 Ca at 2.23 Å, 1 Y at 2.52 Å
O ×4 at 0.7018 0.9992 0.2188; neighbours 2 Bi at 2.07–2.42 Å, 2 Ca at 2.40–2.50 Å
Volume 137.1 Å³ per formula unit, formation energy -575 kcal/mol

### CaY4Bi4O12
Space group P1 (No. 1), 21 atoms in the conventional cell
Cell: a = 5.826 Å, b = 6.272 Å, c = 9.282 Å, α = 83.44 °, β = 88.24 °, γ = 87.52 °
Ca ×1 at 0.4972 0.7950 0.9225; neighbours 6 O at 2.29–2.54 Å
Y ×1 at 0.0419 0.9292 0.2043; neighbours 7 O at 2.25–3.05 Å
Y ×1 at 0.4751 0.4064 0.7187; neighbours 5 O at 2.17–2.37 Å
Y ×1 at 0.5558 0.5688 0.2838; neighbours 7 O at 2.27–2.71 Å
Y ×1 at 0.0029 0.9841 0.7852; neighbours 5 O at 2.14–2.61 Å
Bi ×1 at 0.4902 0.0142 0.4683; neighbours 4 O at 2.09–2.80 Å
Bi ×1 at 0.9683 0.5637 0.5672; neighbours 6 O at 2.14–2.84 Å
Bi ×1 at 0.0287 0.4760 0.0203; neighbours 4 O at 2.12–2.80 Å
Bi ×1 at 0.5419 0.1906 0.0687; neighbours 4 O at 2.32–2.59 Å
O ×1 at 0.6561 0.4142 0.5105; neighbours 2 Y at 2.17–2.30 Å, 2 Bi at 2.19–2.80 Å
O ×1 at 0.7654 0.8406 0.3726; neighbours 2 Bi at 2.13–2.63 Å, 2 Y at 2.25–2.37 Å
O ×1 at 0.1666 0.0550 0.9760; neighbours 2 Y at 2.14–2.28 Å, 1 Ca at 2.54 Å, 2 Bi at 2.59–2.80 Å
O ×1 at 0.2685 0.6479 0.1248; neighbours 1 Bi at 2.12 Å, 2 Y at 2.27–2.33 Å, 1 Ca at 2.39 Å
O ×1 at 0.2885 0.7959 0.3811; neighbours 2 Bi at 2.09–2.84 Å, 2 Y at 2.28–2.30 Å
O ×1 at 0.1491 0.2603 0.6547; neighbours 2 Y at 2.19–2.27 Å, 1 Bi at 2.22 Å
O ×1 at 0.7962 0.7180 0.0885; neighbours 1 Bi at 2.13 Å, 2 Y at 2.35–2.39 Å, 1 Ca at 2.36 Å
O ×1 at 0.6545 0.1143 0.8171; neighbours 2 Y at 2.18 Å, 1 Ca at 2.34 Å, 1 Bi at 2.50 Å
O ×1 at 0.7630 0.6528 0.7480; neighbours 1 Bi at 2.14 Å, 2 Y at 2.37–2.61 Å, 1 Ca at 2.42 Å
O ×1 at 0.8703 0.2776 0.1945; neighbours 2 Bi at 2.14–2.39 Å, 2 Y at 2.36–2.71 Å
O ×1 at 0.2500 0.7023 0.7550; neighbours 2 Y at 2.27 Å, 1 Ca at 2.29 Å, 1 Bi at 2.67 Å
O ×1 at 0.3843 0.2392 0.2953; neighbours 2 Bi at 2.10–2.32 Å, 2 Y at 2.33–3.05 Å
Volume 336.5 Å³ per formula unit, formation energy -1205 kcal/mol

### Ca3BiP
Space group Cm (No. 8), 10 atoms in the conventional cell
Cell: a = 7.624 Å, b = 7.625 Å, c = 5.395 Å, β = 90.03 °
Ca ×2 at 0.8023 0.5000 0.6006; neighbours 2 P at 2.69–2.71 Å, 8 Ca at 3.77–3.85 Å, 4 Bi at 3.78–3.84 Å
Ca ×4 at 0.0523 0.7477 0.0929; neighbours 2 P at 2.69 Å, 4 Bi at 3.72–3.91 Å, 8 Ca at 3.77–3.85 Å
Bi ×2 at 0.7986 0.0000 0.6122; neighbours 12 Ca at 3.72–3.91 Å
P ×2 at 0.8006 0.5000 0.1020; neighbours 6 Ca at 2.69–2.71 Å
Volume 156.8 Å³ per formula unit, formation energy -122 kcal/mol

### Ca3BiP
Space group Pm-3m (No. 221), 5 atoms in the conventional cell
Cell: a = 5.391 Å
Ca ×3 at 0.0000 0.5000 0.5000; neighbours 2 P at 2.70 Å, 8 Ca at 3.81 Å, 4 Bi at 3.81 Å
Bi ×1 at 0.0000 0.0000 0.0000; neighbours 12 Ca at 3.81 Å
P ×1 at 0.5000 0.5000 0.5000; neighbours 6 Ca at 2.70 Å
Volume 156.7 Å³ per formula unit, formation energy -122 kcal/mol

### Ca3Pd4Bi8
Space group Pbam (No. 55), 30 atoms in the conventional cell
Cell: a = 10.716 Å, b = 17.112 Å, c = 4.122 Å
Ca ×2 at 0.5000 0.5000 0.5000; neighbours 2 Pd at 3.11 Å, 10 Bi at 3.29–4.01 Å, 2 Ca at 4.12 Å
Ca ×4 at 0.3562 0.1999 0.5000; neighbours 4 Pd at 3.09–3.12 Å, 9 Bi at 3.32–4.04 Å, 2 Ca at 4.12 Å
Bi ×4 at 0.6092 0.2136 0.0000; neighbours 3 Pd at 2.83–2.84 Å, 5 Bi at 3.24–3.65 Å, 4 Ca at 3.41–3.67 Å
Bi ×4 at 0.8897 0.1427 0.0000; neighbours 2 Pd at 2.88 Å, 3 Bi at 3.24–3.41 Å, 4 Ca at 3.41 Å
Bi ×4 at 0.6305 0.0381 0.5000; neighbours 4 Pd at 2.88–3.01 Å, 5 Bi at 3.08–3.65 Å, 2 Ca at 4.01–4.04 Å
Bi ×4 at 0.1947 0.0867 0.0000; neighbours 3 Pd at 2.79–2.89 Å, 4 Ca at 3.29–3.32 Å, 4 Bi at 3.41–3.54 Å
Pd ×4 at 0.4545 0.0786 0.0000; neighbours 6 Bi at 2.79–3.01 Å, 1 Pd at 2.86 Å, 2 Ca at 3.11 Å
Pd ×4 at 0.0703 0.1761 0.5000; neighbours 6 Bi at 2.83–2.89 Å, 3 Ca at 3.09–3.12 Å
Volume 378.0 Å³ per formula unit, formation energy -191 kcal/mol

### CaPd2Bi
Space group Fm-3m (No. 225), 16 atoms in the conventional cell
Cell: a = 6.800 Å
Ca ×4 at 0.0000 0.0000 0.5000; neighbours 8 Pd at 2.94 Å, 6 Bi at 3.40 Å
Bi ×4 at 0.5000 0.0000 0.5000; neighbours 8 Pd at 2.94 Å, 6 Ca at 3.40 Å
Pd ×8 at 0.2500 0.7500 0.2500; neighbours 4 Bi at 2.94 Å, 4 Ca at 2.94 Å, 6 Pd at 3.40 Å
Volume 78.6 Å³ per formula unit, formation energy -57 kcal/mol